## Crystal structures (calculated, machine-learned potential, ±0.05 eV per atom)

### Na4YScSiP2O12
Space group P1 (No. 1), 126 atoms in the conventional cell
Cell: a = 9.112 Å, b = 9.113 Å, c = 22.015 Å, α = 89.85 °, β = 89.21 °, γ = 60.31 °
Na: neighbours 6 to 8 O at 2.25–3.04 Å
Y: neighbours 6 to 7 O at 2.12–3.18 Å
Sc: neighbours 6 O at 1.95–2.23 Å
Si: neighbours 4 O at 1.62–1.64 Å
P: neighbours 4 O at 1.53–1.56 Å
O: neighbours 0 to 1 P at 1.53–1.56 Å, 0 to 1 Sc at 1.95–2.23 Å, 1 to 4 Na at 2.25–3.04 Å, 0 to 1 Si at 1.62–1.64 Å, 0 to 2 Y at 2.12–3.18 Å
Volume 264.6 Å³ per formula unit, formation energy -63.20 eV per formula unit

---

### MgSmZn2
Space group Fm-3m (No. 225), 16 atoms in the conventional cell
Cell: a = 6.858 Å
Sm ×4 at 0.5000 0.5000 0.5000; neighbours 8 Zn at 2.97 Å, 6 Mg at 3.43 Å, 12 Sm at 4.85 Å
Mg ×4 at 0.0000 0.0000 0.0000; neighbours 8 Zn at 2.97 Å, 6 Sm at 3.43 Å
Zn ×8 at 0.2500 0.2500 0.7500; neighbours 4 Sm at 2.97 Å, 4 Mg at 2.97 Å
Volume 80.6 Å³ per formula unit, formation energy -1.35 eV per formula unit
Same arrangement of atoms: NaAcAu2, PmGdCu2

---

### Mg8Pt4B
Space group Fd-3m (No. 227), 104 atoms in the conventional cell, origin choice 2
Cell: a = 12.189 Å
Mg ×48 at 0.4255 0.6250 0.6250; neighbours 4 Pt at 2.66–2.99 Å, 10 Mg at 3.04–3.44 Å
Mg ×16 at 0.2500 0.5000 0.7500; neighbours 2 B at 2.64 Å, 6 Pt at 2.77 Å, 6 Mg at 3.04 Å
B ×8 at 0.1250 0.1250 0.1250; neighbours 4 Pt at 2.10 Å, 4 Mg at 2.64 Å
Pt ×32 at 0.4743 0.2757 0.9743; neighbours 1 B at 2.10 Å, 9 Mg at 2.66–2.99 Å
Volume 226.4 Å³ per formula unit, formation energy -7.83 eV per formula unit

---

### Eu2HfTiO6
Space group Fm-3m (No. 225), 40 atoms in the conventional cell
Cell: a = 7.984 Å
Eu ×8 at 0.7500 0.2500 0.7500; neighbours 12 O at 2.82 Å
Hf ×4 at 0.0000 0.0000 0.0000; neighbours 6 O at 2.05 Å
Ti ×4 at 0.5000 0.0000 0.0000; neighbours 6 O at 1.94 Å
O ×24 at 0.7568 0.5000 0.0000; neighbours 1 Ti at 1.94 Å, 1 Hf at 2.05 Å, 4 Eu at 2.82 Å
Volume 127.2 Å³ per formula unit, formation energy -35.67 eV per formula unit
Same arrangement of atoms: Cs2LiErCl6, Cs2AlAuI6, Sr2CrUO6, Ba2CoNbO6

---

### K4Cu4Sn7
Space group P-42m (No. 111), 180 atoms in the conventional cell
Cell: a = 17.463 Å, c = 17.396 Å
K ×8 at 0.4439 0.8666 0.1331; neighbours 1 Cu at 3.48 Å, 7 Sn at 3.51–3.93 Å, 5 K at 4.19–5.05 Å
K ×4 at 0.8506 0.1494 0.4257; neighbours 1 Cu at 3.47 Å, 7 Sn at 3.59–3.74 Å, 4 K at 3.91–4.55 Å
K ×8 at 0.0731 0.6472 0.3474; neighbours 1 Cu at 3.50 Å, 7 Sn at 3.60–3.85 Å, 4 K at 3.91–4.59 Å
K ×4 at 0.6516 0.3484 0.0727; neighbours 1 Cu at 3.54 Å, 7 Sn at 3.67–3.81 Å, 4 K at 3.95–4.63 Å
K ×2 at 0.0000 0.0000 0.7276; neighbours 2 Cu at 3.54 Å, 10 Sn at 3.75–3.86 Å, 5 K at 3.89–4.55 Å
K ×4 at 0.2801 0.0000 0.0000; neighbours 2 Cu at 3.60 Å, 10 Sn at 3.64–4.05 Å, 4 K at 3.98–4.35 Å
K ×2 at 0.5000 0.5000 0.7712; neighbours 2 Cu at 3.57 Å, 10 Sn at 3.74–3.93 Å, 5 K at 3.84–4.63 Å
K ×4 at 0.2290 0.5000 0.5000; neighbours 2 Cu at 3.52 Å, 10 Sn at 3.72–3.89 Å, 5 K at 3.87–4.59 Å
K ×1 at 0.5000 0.5000 0.0000; neighbours 8 Sn at 3.85 Å, 6 K at 3.95–3.98 Å
K ×2 at 0.0000 0.5000 0.5000; neighbours 8 Sn at 3.79–3.81 Å, 6 K at 3.91–4.00 Å
K ×1 at 0.0000 0.0000 0.5000; neighbours 8 Sn at 3.77 Å, 6 K at 3.91–3.96 Å
K ×4 at 0.0947 0.0947 0.9065; neighbours 6 Sn at 3.41–3.59 Å, 6 K at 3.89–4.68 Å
K ×4 at 0.4061 0.4061 0.5953; neighbours 6 Sn at 3.43–3.58 Å, 6 K at 3.84–4.66 Å
Cu ×8 at 0.7580 0.3560 0.6411; neighbours 6 Sn at 2.62–2.78 Å, 5 Cu at 2.74–2.82 Å, 1 K at 3.52 Å
Cu ×4 at 0.3557 0.6443 0.7557; neighbours 6 Sn at 2.63–2.78 Å, 5 Cu at 2.71–2.81 Å, 1 K at 3.57 Å
Cu ×8 at 0.7450 0.1431 0.8528; neighbours 6 Sn at 2.62–2.77 Å, 5 Cu at 2.74–2.79 Å, 1 K at 3.60 Å
Cu ×4 at 0.1431 0.8569 0.7387; neighbours 6 Sn at 2.63–2.76 Å, 5 Cu at 2.73–2.79 Å, 1 K at 3.54 Å
Cu ×8 at 0.8881 0.2927 0.7018; neighbours 6 Sn at 2.64–2.76 Å, 5 Cu at 2.74–2.79 Å, 1 K at 3.50 Å
Cu ×4 at 0.2939 0.7061 0.8847; neighbours 6 Sn at 2.64–2.75 Å, 5 Cu at 2.71–2.77 Å, 1 K at 3.54 Å
Cu ×8 at 0.6143 0.2052 0.7924; neighbours 6 Sn at 2.63–2.78 Å, 5 Cu at 2.74–2.79 Å, 1 K at 3.48 Å
Cu ×4 at 0.2050 0.7950 0.6089; neighbours 6 Sn at 2.63–2.77 Å, 5 Cu at 2.73–2.77 Å, 1 K at 3.47 Å
Sn ×4 at 0.8920 0.8920 0.1123; neighbours 3 Cu at 2.71–2.73 Å, 3 Sn at 3.10 Å, 6 K at 3.56–4.05 Å
Sn ×4 at 0.6100 0.6100 0.3918; neighbours 3 Cu at 2.70 Å, 3 Sn at 3.12–3.13 Å, 6 K at 3.56–3.93 Å
Sn ×4 at 0.7506 0.7506 0.2534; neighbours 12 Cu at 2.62–2.64 Å
Sn ×8 at 0.9927 0.7891 0.2169; neighbours 3 Cu at 2.72–2.77 Å, 3 Sn at 3.06–3.10 Å, 4 K at 3.45–3.96 Å
Sn ×4 at 0.7884 0.2116 0.9893; neighbours 3 Cu at 2.73–2.76 Å, 3 Sn at 3.04–3.11 Å, 4 K at 3.41–3.89 Å
Sn ×8 at 0.5082 0.7151 0.2874; neighbours 3 Cu at 2.70–2.78 Å, 3 Sn at 3.07–3.13 Å, 4 K at 3.44–3.93 Å
Sn ×4 at 0.7132 0.2868 0.5053; neighbours 3 Cu at 2.71–2.77 Å, 3 Sn at 3.09–3.12 Å, 4 K at 3.43–3.86 Å
Sn ×8 at 0.3767 0.0506 0.1796; neighbours 3 Cu at 2.73–2.75 Å, 3 Sn at 3.06–3.11 Å, 4 K at 3.51–3.66 Å
Sn ×8 at 0.8235 0.6230 0.0531; neighbours 3 Cu at 2.73 Å, 3 Sn at 3.04–3.11 Å, 4 K at 3.51–3.75 Å
Sn ×8 at 0.8240 0.9496 0.3853; neighbours 3 Cu at 2.75 Å, 3 Sn at 3.06–3.10 Å, 5 K at 3.59–3.82 Å
Sn ×8 at 0.1183 0.4475 0.3252; neighbours 3 Cu at 2.75–2.77 Å, 3 Sn at 3.06–3.10 Å, 5 K at 3.60–3.85 Å
Sn ×8 at 0.6769 0.8814 0.4525; neighbours 3 Cu at 2.74–2.77 Å, 3 Sn at 3.06–3.10 Å, 5 K at 3.61–3.85 Å
Sn ×8 at 0.6775 0.5516 0.1203; neighbours 3 Cu at 2.75–2.78 Å, 3 Sn at 3.07–3.11 Å, 5 K at 3.67–3.85 Å
Volume 442.1 Å³ per formula unit, formation energy -3.17 eV per formula unit

---

### CaBeSi
Space group P-6m2 (No. 187), 3 atoms in the conventional cell
Cell: a = 3.901 Å, c = 4.303 Å
Ca ×1 at 0.6667 0.3333 0.5000; neighbours 6 Si at 3.11 Å, 6 Be at 3.11 Å, 8 Ca at 3.90–4.30 Å
Be ×1 at 0.0000 0.0000 0.0000; neighbours 3 Si at 2.25 Å, 6 Ca at 3.11 Å
Si ×1 at 0.3333 0.6667 0.0000; neighbours 3 Be at 2.25 Å, 6 Ca at 3.11 Å
Volume 56.7 Å³ per formula unit, formation energy -1.03 eV per formula unit
Same arrangement of atoms: SrCuGe, BaPdAs, CaZnSi, SrBeGe

---

### NaMnCPO7
Space group P1 (No. 1), 44 atoms in the conventional cell
Cell: a = 7.632 Å, b = 7.962 Å, c = 9.190 Å, α = 85.22 °, β = 87.94 °, γ = 78.77 °
Na ×1 at 0.2130 0.4036 0.7851; neighbours 5 O at 2.24–2.89 Å
Na ×1 at 0.8414 0.0526 0.7707; neighbours 7 O at 2.24–2.76 Å
Na ×1 at 0.1526 0.9333 0.2257; neighbours 7 O at 2.24–2.72 Å
Na ×1 at 0.6509 0.4407 0.2249; neighbours 7 O at 2.24–2.72 Å
Mn ×1 at 0.7288 0.5057 0.6551; neighbours 6 O at 1.87–1.93 Å, 1 C at 2.34 Å
Mn ×1 at 0.2350 0.0005 0.6521; neighbours 6 O at 1.88–1.93 Å, 1 C at 2.34 Å
Mn ×1 at 0.2591 0.4942 0.3479; neighbours 6 O at 1.85–1.93 Å, 1 C at 2.34 Å
Mn ×1 at 0.7599 0.9929 0.3457; neighbours 6 O at 1.86–1.91 Å, 1 C at 2.34 Å
P ×1 at 0.0158 0.7336 0.5637; neighbours 4 O at 1.52–1.54 Å
P ×1 at 0.5208 0.2323 0.5619; neighbours 4 O at 1.52–1.54 Å
P ×1 at 0.4767 0.7632 0.4373; neighbours 4 O at 1.52–1.55 Å
P ×1 at 0.9742 0.2664 0.4378; neighbours 4 O at 1.52–1.54 Å
C ×1 at 0.3015 0.9419 0.8995; neighbours 3 O at 1.21–1.34 Å, 1 Mn at 2.34 Å
C ×1 at 0.8006 0.4436 0.9022; neighbours 3 O at 1.21–1.33 Å, 1 Mn at 2.34 Å
C ×1 at 0.1970 0.5479 0.0984; neighbours 3 O at 1.21–1.33 Å, 1 Mn at 2.34 Å
C ×1 at 0.6968 0.0542 0.0976; neighbours 3 O at 1.21–1.33 Å, 1 Mn at 2.34 Å
O ×1 at 0.1634 0.5736 0.9701; neighbours 1 C at 1.21 Å, 1 Na at 2.24 Å
O ×1 at 0.6646 0.0882 0.9694; neighbours 1 C at 1.21 Å, 1 Na at 2.24 Å
O ×1 at 0.6586 0.5486 0.8494; neighbours 1 C at 1.31 Å, 1 Mn at 1.88 Å
O ×1 at 0.1611 0.0540 0.8454; neighbours 1 C at 1.34 Å, 1 Mn at 1.90 Å, 2 Na at 2.56–2.89 Å
O ×1 at 0.3994 0.8786 0.7884; neighbours 1 C at 1.32 Å, 1 Mn at 1.88 Å
O ×1 at 0.9013 0.3809 0.7901; neighbours 1 C at 1.33 Å, 1 Mn at 1.91 Å, 2 Na at 2.42–2.76 Å
O ×1 at 0.0963 0.8284 0.6765; neighbours 1 P at 1.54 Å, 1 Mn at 1.88 Å, 1 Na at 2.55 Å
O ×1 at 0.6088 0.3177 0.6765; neighbours 1 P at 1.54 Å, 1 Mn at 1.89 Å, 1 Na at 2.59 Å
O ×1 at 0.8480 0.6906 0.6414; neighbours 1 P at 1.53 Å, 1 Mn at 1.87 Å
O ×1 at 0.3519 0.1894 0.6396; neighbours 1 P at 1.53 Å, 1 Mn at 1.89 Å, 1 Na at 2.32 Å
O ×1 at 0.1509 0.5710 0.5293; neighbours 1 P at 1.54 Å, 1 Mn at 1.93 Å, 1 Na at 2.61 Å
O ×1 at 0.5230 0.6445 0.5739; neighbours 1 P at 1.52 Å, 1 Mn at 1.87 Å
O ×1 at 0.0227 0.1494 0.5761; neighbours 1 P at 1.52 Å, 1 Mn at 1.93 Å, 1 Na at 2.39 Å
O ×1 at 0.6528 0.0696 0.5249; neighbours 1 P at 1.53 Å, 1 Mn at 1.90 Å, 1 Na at 2.70 Å
O ×1 at 0.3399 0.9239 0.4737; neighbours 1 P at 1.54 Å, 1 Mn at 1.89 Å, 1 Na at 2.72 Å
O ×1 at 0.9716 0.8490 0.4238; neighbours 1 P at 1.52 Å, 1 Mn at 1.91 Å, 1 Na at 2.38 Å
O ×1 at 0.4727 0.3516 0.4253; neighbours 1 P at 1.52 Å, 1 Mn at 1.92 Å, 1 Na at 2.39 Å
O ×1 at 0.8380 0.4267 0.4740; neighbours 1 P at 1.53 Å, 1 Mn at 1.93 Å, 1 Na at 2.72 Å
O ×1 at 0.6424 0.8086 0.3576; neighbours 1 P at 1.53 Å, 1 Mn at 1.86 Å
O ×1 at 0.3896 0.6745 0.3236; neighbours 1 P at 1.55 Å, 1 Mn at 1.89 Å, 2 Na at 2.58–2.64 Å
O ×1 at 0.1417 0.3102 0.3599; neighbours 1 P at 1.53 Å, 1 Mn at 1.85 Å
O ×1 at 0.8904 0.1743 0.3245; neighbours 1 P at 1.54 Å, 1 Mn at 1.90 Å, 2 Na at 2.64–2.68 Å
O ×1 at 0.0992 0.6201 0.2072; neighbours 1 C at 1.33 Å, 1 Mn at 1.89 Å, 1 Na at 2.62 Å
O ×1 at 0.5976 0.1200 0.2082; neighbours 1 C at 1.33 Å, 1 Mn at 1.89 Å, 1 Na at 2.68 Å
O ×1 at 0.8378 0.9467 0.1525; neighbours 1 C at 1.32 Å, 1 Mn at 1.90 Å, 1 Na at 2.50 Å
O ×1 at 0.3377 0.4425 0.1558; neighbours 1 C at 1.32 Å, 1 Mn at 1.90 Å, 1 Na at 2.49 Å
O ×1 at 0.3315 0.9060 0.0277; neighbours 1 C at 1.21 Å, 1 Na at 2.24 Å
O ×1 at 0.8351 0.4068 0.0298; neighbours 1 C at 1.21 Å, 1 Na at 2.24 Å
Volume 136.4 Å³ per formula unit, formation energy -22.20 eV per formula unit

---

### Sr2MnCO3F5
Space group P2_1/c (No. 14), 48 atoms in the conventional cell
Cell: a = 5.515 Å, b = 8.801 Å, c = 13.632 Å, β = 106.70 °
Sr ×4 at 0.8075 0.3896 0.5964; neighbours 4 F at 2.40–2.58 Å, 4 O at 2.57–2.71 Å
Sr ×4 at 0.8040 0.8557 0.5885; neighbours 7 F at 2.43–2.74 Å, 2 O at 2.60–2.71 Å
Mn ×4 at 0.3099 0.3761 0.1703; neighbours 5 F at 1.86–2.07 Å, 1 O at 1.87 Å
C ×4 at 0.3180 0.8795 0.1398; neighbours 3 O at 1.27–1.30 Å
O ×4 at 0.0855 0.8800 0.0858; neighbours 1 C at 1.28 Å, 3 Sr at 2.57–2.71 Å
O ×4 at 0.3630 0.8781 0.2388; neighbours 1 C at 1.30 Å, 1 Mn at 1.87 Å
O ×4 at 0.5051 0.3808 0.4027; neighbours 1 C at 1.27 Å, 3 Sr at 2.66–2.71 Å
F ×4 at 0.8352 0.4464 0.7717; neighbours 1 Mn at 2.02 Å, 2 Sr at 2.40–2.46 Å
F ×4 at 0.8093 0.7808 0.7651; neighbours 1 Mn at 1.86 Å, 2 Sr at 2.49–2.58 Å
F ×4 at 0.0152 0.6269 0.9298; neighbours 1 Mn at 1.92 Å, 3 Sr at 2.57–2.74 Å
F ×4 at 0.5872 0.0144 0.4155; neighbours 1 Mn at 1.89 Å, 2 Sr at 2.43–2.71 Å
F ×4 at 0.3932 0.2152 0.0740; neighbours 1 Mn at 2.07 Å, 2 Sr at 2.40–2.50 Å
Volume 158.4 Å³ per formula unit, formation energy -36.84 eV per formula unit

* * *

## Polymorphs of YScO3 (±7 meV/atom)

A) P6_3cm, 66.3 Å³ per formula unit, relative energy 19 meV/atom; a = 6.151 Å, c = 12.134 Å
   Y (0.667, 0.333, 0.737): 7 O at 2.28–2.61 Å
   Y (0.000, 0.000, 0.774): 7 O at 2.28–2.46 Å
   Sc (0.666, 0.666, 0.002): 5 O at 2.03–2.07 Å
   O (0.692, 0.692, 0.170): 1 Sc at 2.04 Å, 3 Y at 2.28 Å
   O (0.641, 0.641, 0.835): 1 Sc at 2.03 Å, 3 Y at 2.31–2.33 Å
   O (0.667, 0.333, 0.521): 3 Sc at 2.06 Å, 1 Y at 2.61 Å
   O (0.000, 0.000, 0.977): 3 Sc at 2.07 Å, 1 Y at 2.46 Å

B) Pnma, 60.6 Å³ per formula unit, relative energy 0 meV/atom; a = 5.700 Å, b = 7.869 Å, c = 5.402 Å
   Y (0.436, 0.750, 0.480): 8 O at 2.22–2.84 Å
   Sc (0.500, 0.000, 0.000): 6 O at 2.07–2.11 Å
   O (0.443, 0.250, 0.129): 2 Sc at 2.11 Å, 2 Y at 2.22–2.31 Å
   O (0.306, 0.433, 0.691): 2 Sc at 2.07–2.09 Å, 3 Y at 2.25–2.84 Å

C) P6_3/mmc, 66.9 Å³ per formula unit, relative energy 31 meV/atom; a = 3.556 Å, c = 12.217 Å
   Y (0.000, 0.000, 0.500): 8 O at 2.29–3.05 Å
   Sc (0.667, 0.333, 0.750): 5 O at 2.05 Å
   O (0.667, 0.333, 0.582): 1 Sc at 2.05 Å, 3 Y at 2.29 Å
   O (0.000, 0.000, 0.750): 3 Sc at 2.05 Å, 2 Y at 3.05 Å